Crystal structures of Li4Ni3Fe2O10 (computed, from a machine-learned potential, ±12 kJ/mol)

1) P1, 170.1 Å³ per formula unit, energy above the lowest 0.0 kJ/mol
   Li: 5 to 6 O at 1.92–2.46 Å
   Fe: 6 O at 1.90–2.33 Å
   Ni: 6 O at 1.86–2.17 Å
   O: 0 to 3 Ni at 1.86–2.17 Å, 1 to 3 Li at 1.92–2.46 Å, 1 to 2 Fe at 1.90–2.33 Å

2) P-1, 202.2 Å³ per formula unit, energy above the lowest 1074.4 kJ/mol
   Li: 4 to 5 O at 1.88–2.19 Å
   Fe: 5 O at 1.91–2.15 Å
   Ni: 2 to 3 O at 1.85–2.03 Å
   O: 0 to 1 O at 1.51 Å, 0 to 2 Ni at 1.85–2.03 Å, 1 to 3 Li at 1.88–2.19 Å, 1 Fe at 1.91–2.15 Å


Crystal structures of Li4Ni3Sb5O16 (±4 kcal/mol)

A) Cm, 326.3 Å³ per formula unit, relative energy 11.7 kcal/mol; a = 10.467 Å, b = 6.082 Å, c = 10.251 Å, β = 90.1 °
   Li: 3 to 4 O at 1.76–2.09 Å
   Ni: 6 O at 2.02–2.15 Å
   Sb: 3 to 6 O at 1.91–2.46 Å
   O: 1 to 3 Sb at 1.91–2.46 Å, 0 to 1 Li at 1.76–2.09 Å, 0 to 2 Ni at 2.02–2.15 Å

B) Pm, 326.4 Å³ per formula unit, relative energy 0.0 kcal/mol; a = 10.251 Å, b = 6.084 Å, c = 10.468 Å, β = 90.5 °
   Li: 3 to 4 O at 1.76–2.10 Å
   Ni: 6 O at 2.00–2.22 Å
   Sb: 3 to 6 O at 1.90–2.37 Å
   O: 0 to 1 Li at 1.76–2.10 Å, 1 to 3 Sb at 1.90–2.37 Å, 0 to 2 Ni at 2.00–2.22 Å


Crystal structures of Li4Ni5MnO12 (±14 kJ/mol)

a) C2, 202.9 Å³ per formula unit, energy above the lowest 0.0 kJ/mol; a = 5.018 Å, b = 8.303 Å, c = 9.793 Å, β = 95.9 °
   Li: 5 O at 1.99–2.19 Å
   Mn: 6 O at 1.89–1.91 Å
   Ni: 6 O at 1.86–2.10 Å
   O: 2 to 3 Ni at 1.86–2.10 Å, 0 to 1 Mn at 1.89–1.91 Å, 1 to 2 Li at 1.99–2.19 Å
b) C2/m, 199.8 Å³ per formula unit, energy above the lowest 8.9 kJ/mol; a = 5.004 Å, b = 8.269 Å, c = 9.755 Å, β = 98.2 °
   Li: 6 O at 2.05–2.32 Å
   Mn: 6 O at 1.90–1.95 Å
   Ni: 6 O at 1.86–2.09 Å
   O: 2 to 3 Ni at 1.86–2.09 Å, 0 to 1 Mn at 1.90–1.95 Å, 2 Li at 2.05–2.32 Å


Crystal structures of Li4Ni5O10 (±7 meV/atom)

1) P1, 164.9 Å³ per formula unit, relative energy 11 meV/atom; a = 4.935 Å, b = 5.017 Å, c = 7.441 Å, α = 83.0 °, β = 71.9 °, γ = 70.4 °
   Li: 6 O at 1.98–2.25 Å
   Ni: 6 O at 1.84–2.08 Å
   O: 3 Ni at 1.84–2.08 Å, 2 to 3 Li at 1.98–2.25 Å

2) P-1, 164.7 Å³ per formula unit, relative energy 0 meV/atom; a = 5.011 Å, b = 5.741 Å, c = 6.340 Å, α = 104.5 °, β = 96.7 °, γ = 107.5 °
   Li: 6 O at 2.00–2.22 Å
   Ni: 6 O at 1.86–2.08 Å
   O: 3 Ni at 1.86–2.08 Å, 2 to 3 Li at 2.00–2.22 Å

3) P1, 165.4 Å³ per formula unit, relative energy 5 meV/atom; a = 4.881 Å, b = 4.981 Å, c = 7.544 Å, α = 84.0 °, β = 72.1 °, γ = 71.4 °
   Li: 6 O at 1.95–2.28 Å
   Ni: 6 O at 1.83–2.11 Å
   O: 3 Ni at 1.83–2.11 Å, 2 to 3 Li at 1.95–2.28 Å

4) P-1, 162.5 Å³ per formula unit, relative energy 29 meV/atom; a = 6.453 Å, b = 7.392 Å, c = 7.548 Å, α = 84.8 °, β = 89.7 °, γ = 65.1 °
   Li: 6 O at 1.94–2.26 Å
   Ni: 6 O at 1.84–2.07 Å
   O: 2 to 4 Ni at 1.84–2.07 Å, 1 to 4 Li at 1.94–2.26 Å